# Lowest-energy products of mixtures of solids, 0 K (computed, machine-learned potential)

CsBr + BBr3: no products of lower energy found
5 As2O3 + 6 Ta = 10 As + 3 Ta2O5   -29.96 ± 0.6 eV
BBr3 + AcBr3: no products of lower energy found

2 MnF4 + 2 SbF3 → MnF2 + MnSb2F12
Formation energies (kJ/mol): MnF4 −1108.7; SbF3 −933.3; MnF2 −865.2; MnSb2F12 −3675.5.
ΔE = 1×(−865.2) + 1×(−3675.5) − 2×(−1108.7) − 2×(−933.3) ≈ −457 ± 13 kJ/mol

TmBr3 + Ta: no products of lower energy found

TaF5 + InF3: no products of lower energy found

3 Ag2Se + 2 Rh → 6 Ag + Rh2Se3
Formation energies (kJ/mol): Ag2Se −41.4; Rh 0.0; Ag 0.0; Rh2Se3 −244.1.
ΔE = 6×(0.0) + 1×(−244.1) − 3×(−41.4) − 2×(0.0) ≈ −120 ± 40 kJ/mol